Relaxed crystal structures (calculated, ±0.05 eV per atom)

### KCaGdFeO6
Space group F-43m (No. 216), 40 atoms in the conventional cell
Cell: a = 8.068 Å
K ×4 at 0.2500 0.7500 0.2500
Ca ×4 at 0.7500 0.7500 0.2500
Gd ×4 at 0.0000 0.5000 0.5000
Fe ×4 at 0.0000 0.5000 0.0000
O ×24 at 0.2730 0.0000 0.0000
Volume 131.3 Å³ per formula unit, formation energy -21.09 eV per formula unit
Same arrangement of atoms: KSrDyWO6, CaEuMnZrO6, EuCrHfSnO6, SrEuMnZrO6

---

### Ca3Fe2Ge3O12
Space group Ia-3d (No. 230), 160 atoms in the conventional cell
Cell: a = 12.279 Å
Ca ×24 at 0.6250 0.0000 0.2500
Fe ×16 at 0.2500 0.2500 0.2500
Ge ×24 at 0.7500 0.1250 0.0000
O ×96 at 0.5980 0.1986 0.2158
Volume 231.4 Å³ per formula unit, formation energy -49.90 eV per formula unit
Same arrangement of atoms: Sr3Al2Ge3O12, Y3Sc2Al3O12, Mn3Al2Ge3O12, Li3Ho3Te2O12

---

### Ca4Mg4Fe3H22
Space group P-43m (No. 215), 33 atoms in the conventional cell
Cell: a = 6.621 Å
Ca ×4 at 0.7933 0.7933 0.2067
Mg ×4 at 0.2893 0.2893 0.7107
Fe ×3 at 0.5000 0.5000 0.0000
H ×12 at 0.5000 0.0000 0.7387
H ×6 at 0.5000 0.5000 0.7625
H ×4 at 0.1292 0.1292 0.8708
Volume 290.2 Å³ per formula unit, formation energy -14.52 eV per formula unit

* * *

Relaxed crystal structures (±1.2 kcal/mol per atom)

### Ca2MnFeH5Si4O15
Space group P-1 (No. 2), 56 atoms in the conventional cell
Cell: a = 8.822 Å, b = 9.216 Å, c = 9.562 Å, α = 80.47 °, β = 65.65 °, γ = 72.58 °
Ca ×2 at 0.3970 0.5934 0.1815
Ca ×2 at 0.1629 0.5657 0.7273
Mn ×2 at 0.6789 0.7504 0.9686
Fe ×2 at 0.0359 0.8784 0.8971
Si ×2 at 0.3994 0.0079 0.1903
Si ×2 at 0.9815 0.7584 0.2351
Si ×2 at 0.9222 0.8231 0.5666
Si ×2 at 0.4462 0.7769 0.7750
H ×2 at 0.1722 0.8777 0.5142
H ×2 at 0.7585 0.4737 0.0194
H ×2 at 0.8378 0.5999 0.6297
H ×2 at 0.5622 0.7380 0.6155
H ×2 at 0.2986 0.2104 0.7188
O ×2 at 0.7405 0.2358 0.2030
O ×2 at 0.2373 0.0309 0.3624
O ×2 at 0.4530 0.8335 0.1504
O ×2 at 0.5619 0.0446 0.2099
O ×2 at 0.9106 0.1695 0.4040
O ×2 at 0.1373 0.6174 0.1730
O ×2 at 0.9672 0.8273 0.3874
O ×2 at 0.9911 0.9050 0.1130
O ×2 at 0.8866 0.6650 0.6592
O ×2 at 0.5244 0.6656 0.8927
O ×2 at 0.8014 0.7086 0.2784
O ×2 at 0.3690 0.5631 0.4522
O ×2 at 0.9118 0.7561 0.9028
O ×2 at 0.2288 0.5308 0.4562
O ×2 at 0.7013 0.5489 0.0982
Volume 337.4 Å³ per formula unit, formation energy -1365 kcal/mol

### Ca2FeH4P3O13
Space group C2/c (No. 15), 92 atoms in the conventional cell
Cell: a = 7.442 Å, b = 15.482 Å, c = 9.091 Å, β = 113.25 °
Ca ×8 at 0.2719 0.0093 0.0630
Fe ×4 at 0.2500 0.2500 0.0000
P ×8 at 0.1712 0.3484 0.6513
P ×4 at 0.0000 0.1036 0.7500
H ×8 at 0.3853 0.3044 0.5492
H ×8 at 0.4192 0.1357 0.7869
O ×8 at 0.0366 0.2763 0.5534
O ×8 at 0.1873 0.1569 0.8407
O ×8 at 0.3422 0.3550 0.5912
O ×4 at 0.5000 0.0994 0.7500
O ×8 at 0.0356 0.0480 0.6275
O ×8 at 0.2483 0.3346 0.8321
O ×8 at 0.0868 0.4391 0.6185
Volume 240.6 Å³ per formula unit, formation energy -1263 kcal/mol

### CaNdFeHfO6
Space group F-43m (No. 216), 40 atoms in the conventional cell
Cell: a = 7.939 Å
Ca ×4 at 0.5000 0.5000 0.0000
Nd ×4 at 0.0000 0.5000 0.0000
Hf ×4 at 0.7500 0.2500 0.2500
Fe ×4 at 0.7500 0.7500 0.2500
O ×24 at 0.4957 0.7500 0.7500
Volume 125.1 Å³ per formula unit, formation energy -704 kcal/mol